Crystal structure (calculated, ±0.05 eV per atom)

### NbVCN
Space group P4/mmm (No. 123), 4 atoms in the conventional cell
Cell: a = 3.072 Å, c = 4.261 Å
Nb ×1; neighbours 2 N at 2.13 Å, 4 C at 2.17 Å
V ×1; neighbours 2 C at 2.13 Å, 4 N at 2.17 Å
C ×1; neighbours 2 V at 2.13 Å, 4 Nb at 2.17 Å
N ×1; neighbours 2 Nb at 2.13 Å, 4 V at 2.17 Å
Volume 40.2 Å³ per formula unit, formation energy -3.15 eV per formula unit


Crystal structures (±0.7 kcal/mol per atom)

### Fe3OF5
Space group P2_1 (No. 4), 18 atoms in the conventional cell
Cell: a = 5.653 Å, b = 4.661 Å, c = 7.910 Å, β = 91.69 °
Fe ×2 at 0.0919 0.9827 0.8333
Fe ×2 at 0.7549 0.0106 0.4851
Fe ×2 at 0.4352 0.0226 0.1747
O ×2 at 0.2989 0.6954 0.7441
F ×2 at 0.6110 0.7108 0.0509
F ×2 at 0.9475 0.6899 0.4008
F ×2 at 0.4424 0.7892 0.3865
F ×2 at 0.7870 0.7923 0.7268
F ×2 at 0.1298 0.8065 0.0831
Volume 104.2 Å³ per formula unit, formation energy -477 kcal/mol

### LiRhO2
Space group Fd-3m (No. 227), 64 atoms in the conventional cell, origin choice 2
Cell: a = 8.424 Å
Li ×16 at 0.2500 0.2500 0.5000
Rh ×16 at 0.5000 0.0000 0.5000
O ×32 at 0.2431 0.5069 0.5069
Volume 37.4 Å³ per formula unit, formation energy -132 kcal/mol

### LiMn2P3O12
Space group P1 (No. 1), 36 atoms in the conventional cell
Cell: a = 4.613 Å, b = 4.674 Å, c = 19.722 Å, α = 86.10 °, β = 86.12 °, γ = 66.93 °
Li ×1 at 0.0032 0.9811 0.8316
Li ×1 at 0.9858 0.9312 0.1373
Mn ×1 at 0.0531 0.0324 0.3464
Mn ×1 at 0.9595 0.0401 0.6698
Mn ×1 at 0.0082 0.0316 0.5078
Mn ×1 at 0.9927 0.9364 0.9849
P ×1 at 0.3770 0.3761 0.4272
P ×1 at 0.6336 0.6951 0.5926
P ×1 at 0.3016 0.3806 0.7415
P ×1 at 0.7137 0.6921 0.2763
P ×1 at 0.6438 0.5852 0.9107
P ×1 at 0.3286 0.2741 0.0589
O ×1 at 0.8217 0.8008 0.3391
O ×1 at 0.2833 0.7360 0.9098
O ×1 at 0.8056 0.3339 0.2895
O ×1 at 0.1957 0.2879 0.8097
O ×1 at 0.7450 0.3348 0.5961
O ×1 at 0.2458 0.2737 0.4935
O ×1 at 0.7276 0.8026 0.6548
O ×1 at 0.2840 0.2687 0.3656
O ×1 at 0.7630 0.7938 0.5268
O ×1 at 0.2177 0.6372 0.0497
O ×1 at 0.2191 0.1816 0.1253
O ×1 at 0.2629 0.8326 0.5910
O ×1 at 0.7646 0.6986 0.9676
O ×1 at 0.2228 0.1677 0.9956
O ×1 at 0.6711 0.2429 0.7368
O ×1 at 0.1926 0.2721 0.6797
O ×1 at 0.7463 0.2387 0.4302
O ×1 at 0.8249 0.7709 0.2094
O ×1 at 0.7404 0.6934 0.8375
O ×1 at 0.1933 0.7414 0.7334
O ×1 at 0.2641 0.7352 0.4254
O ×1 at 0.6988 0.1401 0.0527
O ×1 at 0.3428 0.8288 0.2825
O ×1 at 0.7663 0.2305 0.9131
Volume 195.0 Å³ per formula unit, formation energy -908 kcal/mol